Relaxed crystal structures (computed, machine-learned potential, ±0.05 eV/atom)

### ReCo4
Space group R-3m (No. 166), 15 atoms in the conventional cell
Cell: a = 2.584 Å, c = 30.696 Å
Co ×6 at 0.6667 0.3333 0.9300; neighbours 9 Co at 2.48–2.58 Å, 3 Re at 2.62 Å
Co ×6 at 0.3333 0.6667 0.8656; neighbours 12 Co at 2.48–2.58 Å
Re ×3 at 0.3333 0.6667 0.6667; neighbours 6 Re at 2.58 Å, 6 Co at 2.62 Å
Volume 59.1 Å³ per formula unit, formation energy 0.133 eV/atom

### SrZnCl4
Space group I4_1/a (No. 88), 24 atoms in the conventional cell, origin choice 2
Cell: a = 6.462 Å, c = 14.243 Å
Sr ×4 at 0.0000 0.7500 0.3750; neighbours 8 Cl at 2.95–3.02 Å
Zn ×4 at 0.5000 0.7500 0.6250; neighbours 4 Cl at 2.28 Å
Cl ×16 at 0.1577 0.0087 0.7923; neighbours 1 Zn at 2.28 Å, 2 Sr at 2.95–3.02 Å
Volume 148.7 Å³ per formula unit, formation energy -2.184 eV/atom